## Crystal structures (computed, from a machine-learned potential, ±5 kJ/mol per atom)

### NiVN2
Space group P6_3/mmc (No. 194), 8 atoms in the conventional cell
Cell: a = 2.829 Å, c = 10.000 Å
V ×2 at 0.6667 0.3333 0.2500; neighbours 6 N at 2.03 Å, 6 V at 2.83 Å
Ni ×2 at 0.0000 0.0000 0.0000; neighbours 6 N at 2.09 Å
N ×4 at 0.6667 0.3333 0.8700; neighbours 3 V at 2.03 Å, 3 Ni at 2.09 Å
Volume 34.7 Å³ per formula unit, formation energy -102 kJ/mol

### GaSb
Space group Immm (No. 71), 4 atoms in the conventional cell
Cell: a = 3.181 Å, b = 5.075 Å, c = 5.641 Å
Ga ×2 at 0.5000 0.5000 0.5000; neighbours 6 Sb at 2.82–2.99 Å
Sb ×2 at 0.5000 0.5000 0.0000; neighbours 6 Ga at 2.82–2.99 Å, 2 Sb at 3.18 Å
Volume 45.5 Å³ per formula unit, formation energy 3 kJ/mol

### Mn3TiP4O16
Space group Pm (No. 6), 24 atoms in the conventional cell
Cell: a = 4.827 Å, b = 5.875 Å, c = 9.763 Å, β = 90.05 °
Ti ×1 at 0.0507 0.0000 0.2768; neighbours 6 O at 1.87–2.04 Å
Mn ×1 at 0.9274 0.5000 0.7145; neighbours 6 O at 1.85–2.25 Å
Mn ×1 at 0.5508 0.5000 0.2243; neighbours 6 O at 1.99–2.30 Å
Mn ×1 at 0.4186 0.0000 0.7804; neighbours 6 O at 1.86–2.30 Å
P ×1 at 0.8979 0.0000 0.5979; neighbours 4 O at 1.52–1.54 Å
P ×1 at 0.6276 0.0000 0.0938; neighbours 4 O at 1.50–1.55 Å
P ×1 at 0.3983 0.5000 0.8977; neighbours 4 O at 1.49–1.56 Å
P ×1 at 0.0798 0.5000 0.4123; neighbours 4 O at 1.49–1.57 Å
O ×1 at 0.8512 0.0000 0.4414; neighbours 1 P at 1.54 Å, 1 Ti at 1.87 Å
O ×2 at 0.7525 0.2039 0.6648; neighbours 1 P at 1.53 Å, 2 Mn at 1.99–2.30 Å
O ×1 at 0.7723 0.5000 0.3984; neighbours 1 P at 1.49 Å, 1 Mn at 2.01 Å
O ×1 at 0.7107 0.5000 0.8712; neighbours 1 P at 1.53 Å, 1 Mn at 1.85 Å
O ×2 at 0.7878 0.1972 0.1647; neighbours 1 P at 1.55 Å, 1 Ti at 2.04 Å, 1 Mn at 2.19 Å
O ×1 at 0.6478 0.0000 0.9401; neighbours 1 P at 1.50 Å, 1 Mn at 1.91 Å
O ×1 at 0.3434 0.5000 0.0480; neighbours 1 P at 1.49 Å, 1 Mn at 1.99 Å
O ×2 at 0.2537 0.7039 0.8248; neighbours 1 P at 1.56 Å, 2 Mn at 1.96–2.25 Å
O ×1 at 0.3260 0.0000 0.1393; neighbours 1 P at 1.52 Å, 1 Ti at 1.89 Å
O ×1 at 0.2105 0.0000 0.6197; neighbours 1 P at 1.52 Å, 1 Mn at 1.86 Å
O ×2 at 0.2163 0.7081 0.3366; neighbours 1 P at 1.57 Å, 1 Ti at 1.98 Å, 1 Mn at 2.30 Å
O ×1 at 0.1664 0.5000 0.5624; neighbours 1 P at 1.52 Å, 1 Mn at 1.88 Å
Volume 276.9 Å³ per formula unit, formation energy -5807 kJ/mol

### CaFeGe2O6
Space group P2_1/c (No. 14), 40 atoms in the conventional cell
Cell: a = 10.149 Å, b = 8.987 Å, c = 5.411 Å, β = 104.04 °
Ca ×4 at 0.7517 0.4454 0.7531; neighbours 8 O at 2.35–2.72 Å
Fe ×4 at 0.7490 0.6610 0.2495; neighbours 6 O at 2.06–2.18 Å
Ge ×4 at 0.5372 0.3486 0.2294; neighbours 4 O at 1.71–1.81 Å
Ge ×4 at 0.9655 0.3478 0.2719; neighbours 4 O at 1.71–1.81 Å
O ×4 at 0.8928 0.2183 0.0205; neighbours 2 Ge at 1.79–1.81 Å, 2 Ca at 2.58–2.70 Å
O ×4 at 0.6089 0.2819 0.9795; neighbours 2 Ge at 1.79–1.81 Å, 2 Ca at 2.57–2.72 Å
O ×4 at 0.8873 0.9898 0.6552; neighbours 1 Ge at 1.71 Å, 1 Fe at 2.10 Å, 1 Ca at 2.35 Å
O ×4 at 0.6181 0.9901 0.8473; neighbours 1 Ge at 1.71 Å, 1 Fe at 2.06 Å, 1 Ca at 2.36 Å
O ×4 at 0.3631 0.3464 0.1401; neighbours 1 Ge at 1.72 Å, 2 Fe at 2.14–2.18 Å, 1 Ca at 2.35 Å
O ×4 at 0.1401 0.3408 0.3587; neighbours 1 Ge at 1.72 Å, 2 Fe at 2.13 Å, 1 Ca at 2.36 Å
Volume 119.7 Å³ per formula unit, formation energy -2180 kJ/mol